Polymorphs of SrLaScO4 (calculated, machine-learned potential, ±7 meV/atom)

1) I4mm, 101.0 Å³ per formula unit, energy above the lowest 6 meV/atom; a = 4.008 Å, c = 12.569 Å
   Sr (0.000, 0.000, 0.356): 9 O at 2.35–2.86 Å
   La (0.500, 0.500, 0.141): 9 O at 2.32–2.86 Å
   Sc (0.500, 0.500, 0.495): 6 O at 2.01–2.18 Å
   O (0.000, 0.000, 0.169): 1 Sc at 2.18 Å, 1 Sr at 2.35 Å, 4 La at 2.86 Å
   O (0.500, 0.500, 0.325): 1 Sc at 2.13 Å, 1 La at 2.32 Å, 4 Sr at 2.86 Å
   O (0.000, 0.500, 0.007): 2 Sc at 2.01 Å, 2 La at 2.61 Å, 2 Sr at 2.76 Å
2) Cmc2_1, 101.9 Å³ per formula unit, energy above the lowest 0 meV/atom; a = 5.650 Å, b = 12.400 Å, c = 5.819 Å
   Sr (0.000, 0.395, 0.487): 9 O at 2.37–3.34 Å
   La (0.000, 0.109, 0.516): 8 O at 2.33–2.85 Å
   Sc (0.500, 0.247, 0.503): 6 O at 2.04–2.27 Å
   O (0.753, 0.230, 0.255): 2 Sc at 2.04 Å, 2 La at 2.55–2.82 Å, 2 Sr at 2.62–2.82 Å
   O (0.000, 0.417, 0.060): 1 Sc at 2.06 Å, 3 Sr at 2.37–3.34 Å, 2 La at 2.85 Å
   O (0.000, 0.074, 0.924): 1 Sc at 2.27 Å, 2 La at 2.33–2.41 Å, 2 Sr at 2.88 Å

---

Polymorphs of LaSc3B4O12 (±3 kcal/mol)

A) C2/c, 220.2 Å³ per formula unit, relative energy 0.0 kcal/mol; a = 7.705 Å, b = 9.857 Å, c = 12.022 Å, β = 105.3 °
   La: 12 O at 2.45–3.40 Å
   Sc: 6 O at 2.04–2.13 Å
   B: 3 O at 1.36–1.38 Å
   O: 1 B at 1.36–1.38 Å, 1 to 2 Sc at 2.04–2.13 Å, 0 to 2 La at 2.45–3.40 Å
B) R32, 220.4 Å³ per formula unit, relative energy 0.3 kcal/mol; a = 9.805 Å, c = 7.943 Å
   La: 12 O at 2.46–3.25 Å
   Sc: 6 O at 2.05–2.13 Å
   B: 3 O at 1.37 Å
   O: 1 B at 1.37 Å, 1 to 2 Sc at 2.05–2.13 Å, 0 to 2 La at 2.46–3.25 Å
C) R32, 220.3 Å³ per formula unit, relative energy 55.3 kcal/mol; a = 9.505 Å, c = 8.445 Å
   La: 12 O at 2.36–3.34 Å
   Sc: 6 O at 2.06–2.22 Å
   B: 3 O at 1.36–1.38 Å
   O: 1 B at 1.36–1.38 Å, 1 to 2 Sc at 2.06–2.22 Å, 0 to 2 La at 2.36–3.34 Å

---

Polymorphs of La3ScO6 (±6 kJ/mol)

a) R-3, 163.4 Å³ per formula unit, energy above the lowest 0.0 kJ/mol
   La: 6 O at 2.37–2.49 Å
   Sc: 6 O at 2.17 Å
   Sc: 6 O at 2.13 Å
   O: 1 Sc at 2.17 Å, 3 La at 2.37–2.49 Å
   O: 1 Sc at 2.13 Å, 3 La at 2.41–2.43 Å

b) Cmc2_1, 161.0 Å³ per formula unit, energy above the lowest 27.4 kJ/mol
   La: 7 O at 2.35–2.75 Å
   La: 7 O at 2.43–2.61 Å
   Sc: 4 O at 1.97–2.01 Å
   O: 4 La at 2.35–2.43 Å
   O: 1 Sc at 1.97 Å, 3 La at 2.42–2.61 Å
   O: 1 Sc at 2.00 Å, 4 La at 2.68–2.75 Å
   O: 1 Sc at 2.01 Å, 3 La at 2.49 Å

---

Polymorphs of Mg5Sc (±7 meV/atom)

A) Cmmm, 136.3 Å³ per formula unit, relative energy 0 meV/atom; a = 3.870 Å, b = 14.496 Å, c = 4.858 Å
   Mg (0.500, 0.837, 0.500): 10 Mg at 3.05–3.45 Å, 2 Sc at 3.39 Å
   Mg (0.000, 0.000, 0.500): 8 Mg at 3.05–3.44 Å, 4 Sc at 3.11 Å
   Mg (0.000, 0.832, 0.000): 10 Mg at 3.07–3.45 Å, 2 Sc at 3.11 Å
   Sc (0.500, 0.000, 0.000): 12 Mg at 3.11–3.39 Å, 2 Sc at 3.87 Å

B) P-62m, 137.9 Å³ per formula unit, relative energy 28 meV/atom; a = 5.577 Å, c = 5.118 Å
   Mg (0.000, 0.660, 0.000): 10 Mg at 3.15–3.29 Å, 2 Sc at 3.19 Å
   Mg (0.333, 0.667, 0.500): 9 Mg at 3.15–3.22 Å, 3 Sc at 3.22 Å
   Sc (0.000, 0.000, 0.500): 12 Mg at 3.19–3.22 Å

C) R32, 138.5 Å³ per formula unit, relative energy 32 meV/atom; a = 5.492 Å, c = 15.911 Å
   Mg (0.327, 0.333, 0.333): 10 Mg at 3.14–3.25 Å, 2 Sc at 3.21 Å
   Mg (0.667, 0.333, 0.497): 3 Sc at 3.17 Å, 9 Mg at 3.17–3.25 Å
   Sc (0.000, 0.000, 0.500): 12 Mg at 3.17–3.21 Å

D) Cm, 138.5 Å³ per formula unit, relative energy 19 meV/atom; a = 11.890 Å, b = 3.201 Å, c = 7.535 Å, β = 105.1 °
   Mg (0.001, 0.000, 0.003): 2 Sc at 3.16 Å, 10 Mg at 3.17–3.24 Å
   Mg (0.222, 0.500, 0.944): 2 Sc at 3.17 Å, 10 Mg at 3.18–3.24 Å
   Mg (0.335, 0.000, 0.666): 1 Sc at 3.17 Å, 11 Mg at 3.19–3.24 Å
   Mg (0.056, 0.000, 0.613): 10 Mg at 3.17–3.24 Å, 2 Sc at 3.23 Å
   Mg (0.165, 0.500, 0.334): 9 Mg at 3.17–3.20 Å, 3 Sc at 3.22 Å
   Sc (0.387, 0.000, 0.274): 10 Mg at 3.16–3.23 Å, 2 Sc at 3.20 Å

---

Mg2ESc, E = Pm, Dy, Er and Tm, space group Fm-3m (No. 225) (±5 kJ/mol per atom)

- Mg2PmSc: a 7.418 Å, volume per formula unit 102.0 Å³, E–Mg distance 3.21 Å, formation energy -31 kJ/mol
- Mg2DySc: a 7.348 Å, volume per formula unit 99.2 Å³, E–Mg distance 3.18 Å, formation energy -26 kJ/mol
- Mg2ErSc: a 7.324 Å, volume per formula unit 98.2 Å³, E–Mg distance 3.17 Å, formation energy -23 kJ/mol
- Mg2TmSc: a 7.319 Å, volume per formula unit 98.0 Å³, E–Mg distance 3.17 Å, formation energy -20 kJ/mol

---

Polymorphs of MgSc3 (±0.6 kcal/mol)

a) P-6m2, 98.3 Å³ per formula unit, energy above the lowest 0.4 kcal/mol; a = 3.271 Å, c = 10.604 Å
   Mg (0.000, 0.000, 0.500): 6 Mg at 3.27 Å, 6 Sc at 3.30 Å
   Sc (0.333, 0.667, 0.756): 9 Sc at 3.21–3.27 Å, 3 Mg at 3.30 Å
   Sc (0.000, 0.000, 0.000): 12 Sc at 3.21–3.27 Å

b) Imm2, 96.5 Å³ per formula unit, energy above the lowest 0.0 kcal/mol; a = 3.309 Å, b = 10.532 Å, c = 5.537 Å
   Mg (0.500, 0.000, 0.836): 10 Sc at 3.16–3.30 Å, 2 Mg at 3.31 Å
   Sc (0.500, 0.744, 0.491): 3 Mg at 3.18–3.30 Å, 9 Sc at 3.23–3.31 Å
   Sc (0.500, 0.500, 0.849): 4 Mg at 3.16–3.29 Å, 8 Sc at 3.25–3.31 Å